# Lowest-energy products of mixtures of solids, 0 K (calculated, machine-learned potential)

3 Mn3N2 + 9 Sr ⟶ 8 Mn + 3 Sr2N + Sr3MnN3
Formation energies (kJ/mol): Mn3N2 −170; Sr 0; Mn 0; Sr2N −176; Sr3MnN3 −496.
ΔE = 8×(0) + 3×(−176) + 1×(−496) − 3×(−170) − 9×(0) = −514 ± 190 kJ/mol

K2O + Mg ⟶ 2 K + MgO
Formation energies (kJ/mol): K2O −350; Mg 0; K 0; MgO −604.
ΔE = 2×(0) + 1×(−604) − 1×(−350) − 1×(0) = −254 ± 8 kJ/mol

# Bond lengths by coordination number

bond,neighbours,"average length, median (Å)","average length, middle 80% (Å)",crystals,example
Mn(IV)–N,3,1.73,1.69–1.75,6,Na2MnN2
Mn(IV)–N,4,1.88,1.79–2.00,9,Ca4MnN4

# Coordination of Mn by N alone, 333 crystal sites

neighbours: 2, 3, 4, 5, 6
share: 6%, 19%, 31%, 24%, 20%

# Polymorphs of NaN (±0.3 kcal/mol)

1) I4_1md, 40.5 Å³ per formula unit, energy above the lowest 0.0 kcal/mol; a = 5.839 Å, c = 9.503 Å
   Na (0.000, 0.000, 0.232): 4 N at 2.34–2.61 Å
   Na (0.500, 0.500, 0.267): 6 N at 2.60–2.98 Å
   N (0.500, 0.601, 0.000): 1 N at 1.18 Å, 5 Na at 2.34–2.98 Å

2) Fddd, 26.2 Å³ per formula unit, energy above the lowest 2.1 kcal/mol; a = 5.142 Å, b = 7.949 Å, c = 10.259 Å; origin choice 2
   Na (0.375, 0.573, 0.375): 6 N at 2.49–2.68 Å
   N (0.500, 0.875, 0.375): 1 N at 1.29 Å, 6 Na at 2.49–2.68 Å

3) Fm-3m, 30.4 Å³ per formula unit, energy above the lowest 52.6 kcal/mol; a = 4.954 Å
   Na (0.000, 0.500, 0.000): 6 N at 2.48 Å
   N (0.500, 0.000, 0.500): 6 Na at 2.48 Å

# Na6EN4, E = Cr, Mo and W, space group P4_2/nmc (No. 137) (±0.05 eV/atom)

compound,a (Å),c (Å),volume per formula unit (Å³),E–N distance (Å),energy of formation (eV/atom)
Na6CrN4,7.257,5.727,150.8,1.79,-0.129
Na6MoN4,7.424,5.740,158.2,1.90,-0.258
Na6WN4,7.428,5.743,158.4,1.90,-0.315

# Bond lengths by coordination number

Na–N: neighbours 2; average length, median 2.37 Å; average length, middle 80% 2.24–2.58 Å; crystals 25; example Na3RuN2. Na–N: neighbours 3; average length, median 2.50 Å; average length, middle 80% 2.36–2.62 Å; crystals 36; example NaPtN. Na–N: neighbours 4; average length, median 2.50 Å; average length, middle 80% 2.39–2.63 Å; crystals 70; example K13Na2W7N19. Na–N: neighbours 5; average length, median 2.57 Å; average length, middle 80% 2.49–2.64 Å; crystals 27; example CsNa5W2N6. Na–N: neighbours 6; average length, median 2.49 Å; average length, middle 80% 2.44–2.67 Å; crystals 39; example Rb2NaCoC6N6. Na–N: neighbours 7; average length, median 2.62 Å; average length, middle 80% 2.51–2.77 Å; crystals 4; example Na3YN4.

# Polymorphs of Na2LiN (±3 kJ/mol)

a) P4/nmm, 47.9 Å³ per formula unit, energy above the lowest 79.4 kJ/mol
   Na: 5 N at 2.48–2.83 Å
   Na: 4 N at 2.64 Å
   Li: 4 N at 2.37 Å
   N: 4 Li at 2.37 Å, 9 Na at 2.48–2.83 Å
b) P6/mmm, 64.8 Å³ per formula unit, energy above the lowest 0.0 kJ/mol
   Na: 3 N at 2.55 Å
   Li: 2 N at 1.92 Å
   N: 2 Li at 1.92 Å, 6 Na at 2.55 Å

# Polymorphs of Na3P6N11 (±3 kcal/mol)

1) P4_132, 256.2 Å³ per formula unit, energy above the lowest 0.0 kcal/mol; a = 10.083 Å
   Na: 2 to 6 N at 2.45–2.82 Å
   P: 4 N at 1.59–1.73 Å
   N: 2 to 3 P at 1.59–1.73 Å, 0 to 2 Na at 2.45–2.82 Å
2) P2_13, 256.3 Å³ per formula unit, energy above the lowest 0.0 kcal/mol; a = 10.083 Å
   Na: 2 to 6 N at 2.44–2.81 Å
   P: 4 N at 1.58–1.73 Å
   N: 2 to 3 P at 1.58–1.73 Å, 0 to 2 Na at 2.44–2.81 Å

# Reaction energies between solids at 0 K

2 Na3N + 3 SrCl2 → 6 NaCl + Sr3N2
Formation energies (eV): Na3N 0.818; SrCl2 -8.679; NaCl -4.278; Sr3N2 -2.964.
ΔE = 6×(-4.278) + 1×(-2.964) − 2×(0.818) − 3×(-8.679) ≈ -4.23 ± 0.6 eV

3 BeSe + 2 LaBr3 → 3 BeBr2 + La2Se3
Formation energies (eV): BeSe -2.106; LaBr3 -9.172; BeBr2 -3.672; La2Se3 -11.515.
ΔE = 3×(-3.672) + 1×(-11.515) − 3×(-2.106) − 2×(-9.172) ≈ 2.13 ± 0.4 eV

4 KBr + HfSe2 → 2 K2Se + HfBr4
Formation energies (eV): KBr -4.010; HfSe2 -4.607; K2Se -3.842; HfBr4 -7.345.
ΔE = 2×(-3.842) + 1×(-7.345) − 4×(-4.010) − 1×(-4.607) ≈ 5.62 ± 0.3 eV

3 BeCl2 + 2 YBr3 → 3 BeBr2 + 2 YCl3
Formation energies (eV): BeCl2 -5.1908; YBr3 -8.6439; BeBr2 -3.6717; YCl3 -10.5498.
ΔE = 3×(-3.6717) + 2×(-10.5498) − 3×(-5.1908) − 2×(-8.6439) ≈ 0.75 ± 0.12 eV

# Coordination of Na by N alone, 550 crystal sites

neighbours  share
2           7%
3           14%
4           35%
5           25%
6           17%
other       3%